Crystal structures of MgPb2Bi2V2O10 (calculated, from a machine-learned potential, ±11 kJ/mol)

a) P-1, 270.2 Å³ per formula unit, relative energy 0.0 kJ/mol; a = 5.796 Å, b = 6.233 Å, c = 8.466 Å, α = 107.5 °, β = 105.7 °, γ = 99.7 °
   Mg: 6 O at 2.03–2.26 Å
   V: 4 O at 1.69–1.75 Å
   Bi: 4 O at 2.22–2.75 Å
   Pb: 5 O at 2.20–2.89 Å
   O: 0 to 1 Mg at 2.03–2.26 Å, 0 to 2 Pb at 2.20–2.89 Å, 0 to 1 Bi at 2.22–2.75 Å, 0 to 1 V at 1.69–1.75 Å

b) P1, 282.5 Å³ per formula unit, relative energy 52.1 kJ/mol; a = 6.028 Å, b = 6.977 Å, c = 7.640 Å, α = 70.3 °, β = 81.0 °, γ = 69.2 °
   Mg: 4 O at 1.94–2.00 Å
   V: 4 O at 1.70–1.90 Å
   Bi: 5 O at 2.11–2.61 Å
   Pb: 5 to 6 O at 2.23–3.01 Å
   O: 0 to 2 Bi at 2.11–2.61 Å, 0 to 2 Pb at 2.23–3.01 Å, 0 to 1 V at 1.70–1.90 Å, 0 to 1 Mg at 1.94–2.00 Å

c) P1, 271.5 Å³ per formula unit, relative energy 47.8 kJ/mol; a = 5.766 Å, b = 7.024 Å, c = 7.559 Å, α = 72.6 °, β = 84.9 °, γ = 68.4 °
   Mg: 5 O at 1.99–2.11 Å
   V: 4 O at 1.70–1.89 Å
   Bi: 5 to 6 O at 2.12–2.75 Å
   Pb: 6 O at 2.23–3.00 Å
   O: 0 to 2 Bi at 2.12–2.75 Å, 0 to 2 Pb at 2.23–3.00 Å, 0 to 1 V at 1.70–1.89 Å, 0 to 1 Mg at 1.99–2.11 Å